Crystal structures (computed, ±0.05 eV/atom)

### H4N2O3
Space group Pccn (No. 56), 72 atoms in the conventional cell
Cell: a = 7.818 Å, b = 7.844 Å, c = 9.785 Å
H ×8 at 0.0499 0.0594 0.1769
H ×8 at 0.5678 0.0540 0.1784
H ×8 at 0.4017 0.5794 0.7020
H ×8 at 0.4137 0.1014 0.2917
N ×8 at 0.9843 0.9954 0.2514
N ×4 at 0.2500 0.7500 0.0144
N ×4 at 0.7500 0.7500 0.0167
O ×8 at 0.7647 0.1125 0.5472
O ×4 at 0.2500 0.7500 0.1440
O ×8 at 0.1126 0.2695 0.5448
O ×4 at 0.7500 0.7500 0.1462
Volume 75.0 Å³ per formula unit, formation energy -0.512 eV/atom

### H4N2O3
Space group P1 (No. 1), 36 atoms in the conventional cell
Cell: a = 6.374 Å, b = 6.579 Å, c = 9.336 Å, α = 75.92 °, β = 70.05 °, γ = 87.93 °
H ×1 at 0.4604 0.8695 0.6883
H ×1 at 0.0691 0.5821 0.6640
H ×1 at 0.3329 0.3893 0.4001
H ×1 at 0.9805 0.3161 0.2087
H ×1 at 0.2465 0.7929 0.0471
H ×1 at 0.5693 0.8391 0.4330
H ×1 at 0.5577 0.0696 0.4457
H ×1 at 0.6227 0.3861 0.6574
H ×1 at 0.7473 0.1870 0.6209
H ×1 at 0.5491 0.2614 0.9618
H ×1 at 0.6999 0.0725 0.9872
H ×1 at 0.7067 0.3245 0.0998
H ×1 at 0.1003 0.9562 0.4380
H ×1 at 0.1287 0.6404 0.4169
H ×1 at 0.9700 0.4403 0.5138
H ×1 at 0.8379 0.6779 0.9803
N ×1 at 0.9581 0.9423 0.6474
N ×1 at 0.4879 0.5185 0.8300
N ×1 at 0.1188 0.0261 0.1018
N ×1 at 0.6305 0.6601 0.2904
N ×1 at 0.4072 0.6586 0.8816
N ×1 at 0.9432 0.8081 0.7584
N ×1 at 0.6192 0.5030 0.2588
N ×1 at 0.1120 0.0541 0.2212
O ×1 at 0.3899 0.8655 0.8029
O ×1 at 0.0252 0.6056 0.7718
O ×1 at 0.4646 0.3309 0.3303
O ×1 at 0.0428 0.2282 0.2845
O ×1 at 0.3041 0.6518 0.0411
O ×1 at 0.5789 0.9289 0.4991
O ×1 at 0.7151 0.3267 0.5727
O ×1 at 0.6054 0.1707 0.0383
O ×1 at 0.7819 0.4386 0.1259
O ×1 at 0.1813 0.9175 0.3382
O ×1 at 0.1163 0.5087 0.4950
O ×1 at 0.8347 0.8192 0.9140
Volume 89.1 Å³ per formula unit, formation energy -0.377 eV/atom

### HNO
Space group C2/c (No. 15), 24 atoms in the conventional cell
Cell: a = 7.366 Å, b = 6.081 Å, c = 6.231 Å, β = 120.96 °
H ×8 at 0.7225 0.0587 0.9734
N ×4 at 0.5000 0.6022 0.2500
N ×4 at 0.0000 0.2965 0.2500
O ×8 at 0.3412 0.4611 0.0930
Volume 29.9 Å³ per formula unit, formation energy -0.039 eV/atom